## Relaxed crystal structure (calculated, machine-learned potential, ±3 kJ/mol per atom)

NClOF4
Space group I4cm (No. 108), 28 atoms in the conventional cell
Cell: a = 6.100 Å, c = 10.454 Å
N ×4 at 0.0000 0.0000 0.3293; neighbours 1 O at 1.07 Å
Cl ×4 at 0.5000 0.0000 0.4998; neighbours 4 F at 1.73–1.88 Å
O ×4 at 0.5000 0.5000 0.2274; neighbours 1 N at 1.07 Å
F ×8 at 0.6417 0.8583 0.1170; neighbours 1 Cl at 1.73 Å
F ×8 at 0.6563 0.1563 0.3750; neighbours 1 Cl at 1.88 Å
Volume 97.3 Å³ per formula unit, formation energy -352 kJ/mol